# Relaxed crystal structures (calculated, machine-learned potential, ±1.2 kcal/mol per atom)

PrYAl6
Space group P-6m2 (No. 187), 8 atoms in the conventional cell
Cell: a = 6.361 Å, c = 4.595 Å
Pr ×1 at 0.3333 0.6667 0.0000; neighbours 12 Al at 3.11–3.19 Å, 6 Y at 4.33 Å, 2 Pr at 4.59 Å
Y ×1 at 0.0000 0.0000 0.5000; neighbours 12 Al at 3.09–3.19 Å, 6 Pr at 4.33 Å, 2 Y at 4.59 Å
Al ×3 at 0.9530 0.4765 0.5000; neighbours 6 Al at 2.73–2.79 Å, 2 Pr at 3.11 Å, 2 Y at 3.19 Å
Al ×3 at 0.3754 0.1877 0.0000; neighbours 6 Al at 2.78–2.79 Å, 2 Y at 3.09 Å, 2 Pr at 3.19 Å
Volume 161.0 Å³ per formula unit, formation energy -89 kcal/mol

Pt2Al
Space group Pnma (No. 62), 12 atoms in the conventional cell
Cell: a = 5.381 Å, b = 4.058 Å, c = 7.865 Å
Al ×4 at 0.3107 0.7500 0.3963; neighbours 10 Pt at 2.53–2.88 Å
Pt ×4 at 0.9559 0.7500 0.7883; neighbours 5 Al at 2.53–2.88 Å, 8 Pt at 2.76–3.01 Å
Pt ×4 at 0.8380 0.7500 0.4322; neighbours 5 Al at 2.56–2.85 Å, 8 Pt at 2.81–3.01 Å
Volume 42.9 Å³ per formula unit, formation energy -59 kcal/mol

Pt2Al3
Space group P-3m1 (No. 164), 5 atoms in the conventional cell
Cell: a = 4.195 Å, c = 5.164 Å
Al ×1 at 0.0000 0.0000 0.0000; neighbours 6 Pt at 2.57 Å
Al ×2 at 0.3333 0.6667 0.6458; neighbours 5 Pt at 2.49–2.67 Å, 3 Al at 2.85 Å
Pt ×2 at 0.3333 0.6667 0.1636; neighbours 8 Al at 2.49–2.67 Å, 3 Pt at 2.95 Å
Volume 78.7 Å³ per formula unit, formation energy -114 kcal/mol

---

# Relaxed crystal structures (±0.05 eV/atom)

Pt8Al21
Space group I4_1/a (No. 88), 116 atoms in the conventional cell, origin choice 2
Cell: a = 12.931 Å, c = 10.619 Å
Al ×4 at 0.5000 0.2500 0.8750; neighbours 4 Pt at 2.64 Å, 8 Al at 2.83–2.85 Å
Al ×16 at 0.5901 0.1964 0.4750; neighbours 3 Pt at 2.57–2.70 Å, 8 Al at 2.65–2.90 Å
Al ×16 at 0.5881 0.5018 0.4266; neighbours 4 Pt at 2.57–2.66 Å, 5 Al at 2.68–2.98 Å
Al ×16 at 0.7902 0.5309 0.3506; neighbours 4 Pt at 2.57–2.75 Å, 5 Al at 2.75–2.84 Å
Al ×16 at 0.5095 0.0317 0.8564; neighbours 4 Pt at 2.55–2.67 Å, 5 Al at 2.75–2.94 Å
Al ×16 at 0.4287 0.1569 0.6475; neighbours 4 Pt at 2.53–3.06 Å, 5 Al at 2.65–2.98 Å
Pt ×16 at 0.6291 0.6568 0.2801; neighbours 10 Al at 2.55–2.75 Å
Pt ×16 at 0.2860 0.6515 0.5819; neighbours 10 Al at 2.53–3.06 Å
Volume 443.9 Å³ per formula unit, formation energy -0.767 eV/atom

PtAl2
Space group Fm-3m (No. 225), 12 atoms in the conventional cell
Cell: a = 5.881 Å
Al ×8 at 0.2500 0.2500 0.7500; neighbours 4 Pt at 2.55 Å, 6 Al at 2.94 Å
Pt ×4 at 0.0000 0.0000 0.5000; neighbours 8 Al at 2.55 Å
Volume 50.8 Å³ per formula unit, formation energy -0.870 eV/atom

PtAl
Space group Pm-3m (No. 221), 2 atoms in the conventional cell
Cell: a = 3.053 Å
Al ×1 at 0.0000 0.0000 0.0000; neighbours 8 Pt at 2.64 Å
Pt ×1 at 0.5000 0.5000 0.5000; neighbours 8 Al at 2.64 Å, 6 Pt at 3.05 Å
Volume 28.4 Å³ per formula unit, formation energy -0.912 eV/atom

RuPtAl2
Space group Fm-3m (No. 225), 16 atoms in the conventional cell
Cell: a = 5.987 Å
Al ×8 at 0.7500 0.2500 0.2500; neighbours 4 Pt at 2.59 Å, 4 Ru at 2.59 Å, 6 Al at 2.99 Å
Ru ×4 at 0.5000 0.5000 0.0000; neighbours 8 Al at 2.59 Å, 6 Pt at 2.99 Å
Pt ×4 at 0.5000 0.5000 0.5000; neighbours 8 Al at 2.59 Å, 6 Ru at 2.99 Å
Volume 53.7 Å³ per formula unit, formation energy -0.903 eV/atom

Sc2PtAl
Space group Fm-3m (No. 225), 16 atoms in the conventional cell
Cell: a = 6.634 Å
Sc ×8 at 0.2500 0.7500 0.7500; neighbours 4 Pt at 2.87 Å, 4 Al at 2.87 Å, 6 Sc at 3.32 Å
Al ×4 at 0.0000 0.5000 0.0000; neighbours 8 Sc at 2.87 Å
Pt ×4 at 0.5000 0.5000 0.0000; neighbours 8 Sc at 2.87 Å
Volume 73.0 Å³ per formula unit, formation energy -0.797 eV/atom

Tb2PtAl6Si4
Space group R-3m (No. 166), 39 atoms in the conventional cell
Cell: a = 4.133 Å, c = 50.594 Å
Tb ×6 at 0.0000 0.0000 0.5662; neighbours 6 Si at 2.92–2.96 Å, 6 Al at 3.40–3.50 Å, 6 Tb at 4.13 Å
Al ×6 at 0.3333 0.6667 0.6168; neighbours 1 Pt at 2.52 Å, 3 Si at 2.54 Å, 3 Al at 2.96 Å, 3 Tb at 3.50 Å
Al ×6 at 0.6667 0.3333 0.5184; neighbours 4 Si at 2.48–2.54 Å, 3 Tb at 3.40 Å
Al ×6 at 0.6667 0.3333 0.6514; neighbours 3 Pt at 2.51 Å, 1 Si at 2.63 Å, 6 Al at 2.84–2.96 Å
Si ×6 at 0.3333 0.6667 0.4007; neighbours 4 Al at 2.54–2.63 Å, 3 Tb at 2.92 Å
Si ×6 at 0.6667 0.3333 0.4683; neighbours 4 Al at 2.48–2.54 Å, 3 Tb at 2.96 Å
Pt ×3 at 0.3333 0.6667 0.6667; neighbours 8 Al at 2.51–2.52 Å
Volume 249.4 Å³ per formula unit, formation energy -0.553 eV/atom

Tb4Pt9Al24
Space group P-1 (No. 2), 37 atoms in the conventional cell
Cell: a = 7.468 Å, b = 7.469 Å, c = 13.060 Å, α = 79.04 °, β = 84.54 °, γ = 60.13 °
Tb ×2 at 0.8320 0.5626 0.8080; neighbours 11 Al at 3.05–3.20 Å, 6 Pt at 3.27–3.51 Å, 3 Tb at 4.28–4.34 Å
Tb ×2 at 0.5009 0.2322 0.8080; neighbours 11 Al at 3.05–3.20 Å, 6 Pt at 3.27–3.51 Å, 3 Tb at 4.28–4.34 Å
Al ×2 at 0.1663 0.5179 0.9450; neighbours 3 Pt at 2.53–2.59 Å, 5 Al at 2.74–2.87 Å, 3 Tb at 3.05–3.17 Å
Al ×2 at 0.1674 0.9794 0.5609; neighbours 4 Pt at 2.54–2.74 Å, 6 Al at 2.80–2.95 Å
Al ×2 at 0.8334 0.6471 0.5584; neighbours 4 Pt at 2.53–2.67 Å, 6 Al at 2.88–2.92 Å, 1 Tb at 3.20 Å
Al ×2 at 0.8344 0.3824 0.3317; neighbours 3 Pt at 2.51–2.53 Å, 5 Al at 2.80–2.89 Å, 2 Tb at 3.09 Å
Al ×2 at 0.4939 0.9445 0.6684; neighbours 3 Pt at 2.51–2.53 Å, 5 Al at 2.80–2.89 Å, 2 Tb at 3.09 Å
Al ×2 at 0.8398 0.2708 0.6672; neighbours 3 Pt at 2.51 Å, 5 Al at 2.80–2.88 Å, 2 Tb at 3.08 Å
Al ×2 at 0.5006 0.8519 0.9449; neighbours 3 Pt at 2.53–2.59 Å, 5 Al at 2.74–2.87 Å, 3 Tb at 3.05–3.17 Å
Al ×2 at 0.8323 0.1830 0.9535; neighbours 3 Pt at 2.56–2.62 Å, 5 Al at 2.78–2.81 Å, 2 Tb at 3.10 Å
Al ×2 at 0.5005 0.6858 0.4416; neighbours 4 Pt at 2.53–2.67 Å, 6 Al at 2.88–2.92 Å, 1 Tb at 3.20 Å
Al ×2 at 0.8359 0.8980 0.1832; neighbours 2 Pt at 2.50–2.55 Å, 6 Al at 2.66–2.88 Å, 2 Tb at 3.07–3.10 Å
Al ×2 at 0.3694 0.6920 0.8155; neighbours 2 Pt at 2.49–2.56 Å, 6 Al at 2.66–2.85 Å, 2 Tb at 3.09 Å
Al ×2 at 0.9583 0.8970 0.8163; neighbours 2 Pt at 2.50–2.56 Å, 6 Al at 2.66–2.87 Å, 2 Tb at 3.07–3.10 Å
Pt ×2 at 0.5078 0.6127 0.6387; neighbours 8 Al at 2.49–2.74 Å, 2 Tb at 3.27 Å
Pt ×2 at 0.8286 0.8287 0.9999; neighbours 8 Al at 2.53–2.62 Å, 4 Tb at 3.47–3.51 Å
Pt ×2 at 0.8331 0.7051 0.3613; neighbours 8 Al at 2.50–2.74 Å, 2 Tb at 3.29 Å
Pt ×2 at 0.8258 0.9540 0.6375; neighbours 8 Al at 2.50–2.73 Å, 2 Tb at 3.30 Å
Pt ×1 at 0.5000 0.5000 0.0000; neighbours 8 Al at 2.56–2.59 Å, 4 Tb at 3.49 Å
Volume 620.2 Å³ per formula unit, formation energy -0.943 eV/atom

TbPtAl
Space group Pnma (No. 62), 12 atoms in the conventional cell
Cell: a = 6.920 Å, b = 4.366 Å, c = 7.700 Å
Tb ×4 at 0.0246 0.7500 0.1841; neighbours 6 Pt at 2.87–3.72 Å, 6 Al at 3.07–3.27 Å, 6 Tb at 3.59–4.37 Å
Al ×4 at 0.1483 0.7500 0.5667; neighbours 4 Pt at 2.60–2.63 Å, 6 Tb at 3.07–3.27 Å
Pt ×4 at 0.2761 0.7500 0.8878; neighbours 4 Al at 2.60–2.63 Å, 6 Tb at 2.87–3.72 Å
Volume 58.1 Å³ per formula unit, formation energy -1.154 eV/atom